# Relaxed crystal structures (calculated, ±0.05 eV/atom)

### CeMnO3
Space group Pm-3m (No. 221), 5 atoms in the conventional cell
Cell: a = 3.858 Å
Ce ×1 at 0.0000 0.0000 0.0000; neighbours 12 O at 2.73 Å
Mn ×1 at 0.5000 0.5000 0.5000; neighbours 6 O at 1.93 Å
O ×3 at 0.5000 0.5000 0.0000; neighbours 2 Mn at 1.93 Å, 4 Ce at 2.73 Å
Volume 57.4 Å³ per formula unit, formation energy -2.921 eV/atom

### BaP3NO11
Space group P2_1/c (No. 14), 64 atoms in the conventional cell
Cell: a = 7.223 Å, b = 12.494 Å, c = 12.356 Å, β = 114.82 °
Ba ×4 at 0.8682 0.5596 0.6242; neighbours 8 O at 2.58–3.09 Å
P ×4 at 0.3172 0.6746 0.5644; neighbours 4 O at 1.47–1.63 Å
P ×4 at 0.0930 0.8640 0.4292; neighbours 4 O at 1.46–1.60 Å
P ×4 at 0.1647 0.8306 0.6736; neighbours 4 O at 1.46–1.65 Å
N ×4 at 0.7244 0.7795 0.3968; neighbours 3 O at 1.17–1.52 Å
O ×4 at 0.1263 0.9044 0.5552; neighbours 2 P at 1.56–1.65 Å
O ×4 at 0.3436 0.7541 0.6712; neighbours 2 P at 1.60–1.62 Å
O ×4 at 0.1941 0.7516 0.4496; neighbours 2 P at 1.55–1.63 Å
O ×4 at 0.5186 0.6501 0.5686; neighbours 1 P at 1.47 Å, 1 Ba at 2.58 Å
O ×4 at 0.1756 0.5847 0.5543; neighbours 1 P at 1.49 Å, 2 Ba at 2.72–2.76 Å
O ×4 at 0.8531 0.8475 0.3523; neighbours 1 N at 1.52 Å, 1 P at 1.60 Å, 1 Ba at 3.09 Å
O ×4 at 0.1536 0.9371 0.3580; neighbours 1 P at 1.46 Å, 1 Ba at 2.76 Å
O ×4 at 0.9799 0.7653 0.6455; neighbours 1 P at 1.48 Å, 1 Ba at 2.67 Å
O ×4 at 0.2502 0.9022 0.7768; neighbours 1 P at 1.46 Å, 1 Ba at 2.64 Å
O ×4 at 0.6070 0.6688 0.9169; neighbours 1 N at 1.17 Å
O ×4 at 0.7583 0.6862 0.3975; neighbours 1 N at 1.19 Å, 1 Ba at 3.02 Å
Volume 253.0 Å³ per formula unit, formation energy -2.084 eV/atom

### Ta2CrOs
Space group Fm-3m (No. 225), 16 atoms in the conventional cell
Cell: a = 6.255 Å
Ta ×8 at 0.7500 0.7500 0.7500; neighbours 4 Cr at 2.71 Å, 4 Os at 2.71 Å, 6 Ta at 3.13 Å
Cr ×4 at 0.0000 0.0000 0.0000; neighbours 8 Ta at 2.71 Å, 6 Os at 3.13 Å
Os ×4 at 0.5000 0.5000 0.5000; neighbours 8 Ta at 2.71 Å, 6 Cr at 3.13 Å
Volume 61.2 Å³ per formula unit, formation energy -0.328 eV/atom

* * *

# Relaxed crystal structures (±5 kJ/mol per atom)

### Mg6CrCd
Space group Amm2 (No. 38), 16 atoms in the conventional cell
Cell: a = 4.968 Å, b = 6.236 Å, c = 10.814 Å
Mg ×4 at 0.5000 0.2480 0.4167
Mg ×4 at 0.0000 0.7554 0.0858
Mg ×2 at 0.0000 0.0000 0.3289
Mg ×2 at 0.0000 0.5000 0.3322
Cr ×2 at 0.5000 0.0000 0.1676
Cd ×2 at 0.5000 0.5000 0.1662
Volume 167.5 Å³ per formula unit, formation energy 74 kJ/mol

### Lu3Os4Si13
Space group Pm-3n (No. 223), 40 atoms in the conventional cell
Cell: a = 8.692 Å
Lu ×6 at 0.0000 0.5000 0.7500
Si ×2 at 0.5000 0.5000 0.5000
Si ×24 at 0.7844 0.3614 0.5000
Os ×8 at 0.7500 0.2500 0.7500
Volume 328.3 Å³ per formula unit, formation energy −813 kJ/mol
Same arrangement of atoms: Sm3Ru4Ge13, Y3Co4Ge13, Sm3Os4Ge13, Sm3Co4Ge13

### GaB2N3
Space group C2/c (No. 15), 48 atoms in the conventional cell
Cell: a = 4.793 Å, b = 8.660 Å, c = 11.333 Å, β = 90.86 °
Ga ×8 at 0.6244 0.4590 0.6117
B ×8 at 0.9080 0.2740 0.9498
B ×8 at 0.7657 0.1774 0.7083
N ×4 at 0.5000 0.1720 0.7500
N ×8 at 0.8684 0.2945 0.6256
N ×8 at 0.6865 0.3765 0.9963
N ×4 at 0.0000 0.0671 0.7500
Volume 58.8 Å³ per formula unit, formation energy −431 kJ/mol

### CePd2Sn4
Space group Cmcm (No. 63), 28 atoms in the conventional cell
Cell: a = 16.282 Å, b = 6.263 Å, c = 6.050 Å
Ce ×4 at 0.0000 0.2314 0.7500
Sn ×8 at 0.7986 0.3496 0.7500
Sn ×8 at 0.5873 0.2196 0.7500
Pd ×8 at 0.8295 0.0000 0.5000
Volume 154.2 Å³ per formula unit, formation energy −486 kJ/mol